Relaxed crystal structures (computed, from a machine-learned potential, ±5 kJ/mol per atom)

### Ca2BN2F
Space group Pnma (No. 62), 24 atoms in the conventional cell
Cell: a = 9.128 Å, b = 3.642 Å, c = 9.952 Å
Ca ×4 at 0.1749 0.7500 0.5263; neighbours 3 F at 2.33–2.36 Å, 3 N at 2.33–2.56 Å
Ca ×4 at 0.0245 0.7500 0.1564; neighbours 5 N at 2.38–2.61 Å, 1 F at 2.45 Å
B ×4 at 0.2361 0.7500 0.8245; neighbours 2 N at 1.32–1.35 Å
N ×4 at 0.1534 0.7500 0.9368; neighbours 1 B at 1.35 Å, 5 Ca at 2.48–2.61 Å
N ×4 at 0.6777 0.2500 0.2822; neighbours 1 B at 1.32 Å, 3 Ca at 2.33–2.38 Å
F ×4 at 0.0401 0.2500 0.6048; neighbours 4 Ca at 2.33–2.45 Å
Volume 82.7 Å³ per formula unit, formation energy -1179 kJ/mol

### CaFeH2BP2O10
Space group C2/c (No. 15), 68 atoms in the conventional cell
Cell: a = 10.177 Å, b = 8.218 Å, c = 9.103 Å, β = 116.85 °
Ca ×4 at 0.5000 0.6509 0.2500; neighbours 8 O at 2.37–2.55 Å
Fe ×4 at 0.2500 0.2500 0.0000; neighbours 6 O at 1.96–2.04 Å
B ×4 at 0.5000 0.0267 0.2500; neighbours 4 O at 1.46–1.48 Å
P ×8 at 0.7867 0.9348 0.3252; neighbours 4 O at 1.50–1.57 Å
H ×8 at 0.5206 0.1861 0.0856; neighbours 1 O at 0.99 Å
O ×8 at 0.6327 0.6839 0.5386; neighbours 1 P at 1.50 Å, 1 Ca at 2.37 Å
O ×8 at 0.8267 0.9138 0.1827; neighbours 1 P at 1.53 Å, 1 Fe at 2.00 Å, 1 Ca at 2.51 Å
O ×8 at 0.1774 0.1143 0.1246; neighbours 1 P at 1.54 Å, 1 Fe at 1.96 Å, 1 Ca at 2.55 Å
O ×8 at 0.6162 0.9130 0.2597; neighbours 1 B at 1.48 Å, 1 P at 1.57 Å, 1 Ca at 2.44 Å
O ×8 at 0.4441 0.1256 0.1012; neighbours 1 H at 0.99 Å, 1 B at 1.46 Å, 1 Fe at 2.04 Å
Volume 169.8 Å³ per formula unit, formation energy -3975 kJ/mol

### CaGaBO4
Space group Ccc2 (No. 37), 56 atoms in the conventional cell
Cell: a = 8.269 Å, b = 15.443 Å, c = 5.842 Å
Ca ×8 at 0.1426 0.0910 0.1003; neighbours 6 O at 2.31–2.54 Å
Ga ×8 at 0.4820 0.2061 0.3739; neighbours 4 O at 1.80–1.86 Å
B ×8 at 0.7400 0.1084 0.1408; neighbours 3 O at 1.36–1.39 Å
O ×8 at 0.3477 0.1300 0.8337; neighbours 1 B at 1.38 Å, 1 Ga at 1.85 Å, 1 Ca at 2.38 Å
O ×8 at 0.1290 0.0568 0.6747; neighbours 1 B at 1.36 Å, 3 Ca at 2.33–2.54 Å
O ×8 at 0.0366 0.2290 0.1190; neighbours 2 Ga at 1.80 Å, 1 Ca at 2.31 Å
O ×8 at 0.6976 0.1363 0.9235; neighbours 1 B at 1.39 Å, 1 Ga at 1.86 Å, 1 Ca at 2.41 Å
Volume 93.3 Å³ per formula unit, formation energy -1921 kJ/mol

Relaxed crystal structures (±1.2 kcal/mol per atom)

### Ca4GdB3O10
Space group Cm (No. 8), 36 atoms in the conventional cell
Cell: a = 8.055 Å, b = 15.961 Å, c = 3.544 Å, β = 101.32 °
Ca ×4; neighbours 8 O at 2.32–2.96 Å
Ca ×4; neighbours 6 O at 2.31–2.37 Å
Gd ×2; neighbours 8 O at 2.23–3.19 Å
B ×4; neighbours 3 O at 1.37 Å
B ×2; neighbours 3 O at 1.37 Å
O ×2; neighbours 1 B at 1.38 Å, 2 Gd at 2.33–2.41 Å, 2 Ca at 2.96 Å
O ×4; neighbours 1 B at 1.37 Å, 4 Ca at 2.33–2.84 Å
O ×2; neighbours 2 Gd at 2.23–2.25 Å, 2 Ca at 2.33 Å
O ×4; neighbours 1 B at 1.37 Å, 3 Ca at 2.32–2.35 Å
O ×4; neighbours 1 B at 1.37 Å, 3 Ca at 2.31–2.46 Å, 1 Gd at 3.19 Å
O ×4; neighbours 1 B at 1.39 Å, 2 Ca at 2.33 Å, 1 Gd at 2.38 Å
Volume 223.4 Å³ per formula unit, formation energy -1379 kcal/mol

### CaB2H8
Space group C2 (No. 5), 44 atoms in the conventional cell
Cell: a = 7.792 Å, b = 6.553 Å, c = 7.278 Å, β = 97.91 °
Ca ×2; neighbours 14 H at 2.32–2.63 Å, 6 B at 2.67–3.03 Å
Ca ×2; neighbours 14 H at 2.32–2.62 Å, 6 B at 2.67–3.03 Å
B ×4; neighbours 3 H at 1.23 Å, 1 B at 1.75 Å, 3 Ca at 2.67–3.03 Å
B ×4; neighbours 3 H at 1.23 Å, 1 B at 1.75 Å, 3 Ca at 2.67–3.03 Å
H ×4; neighbours 1 B at 1.23 Å, 2 Ca at 2.54–2.58 Å
H ×4; neighbours 1 B at 1.23 Å, 2 Ca at 2.54–2.58 Å
H ×4; neighbours 1 B at 1.24 Å, 2 Ca at 2.32–2.55 Å
H ×4; neighbours 1 B at 1.24 Å, 2 Ca at 2.32–2.55 Å
H ×4; neighbours 1 H at 0.74 Å, 1 Ca at 2.62 Å
H ×4; neighbours 1 H at 0.74 Å, 1 Ca at 2.63 Å
H ×4; neighbours 1 B at 1.24 Å, 2 Ca at 2.37–2.51 Å
H ×4; neighbours 1 B at 1.24 Å, 2 Ca at 2.37–2.51 Å
Volume 92.0 Å³ per formula unit, formation energy -81 kcal/mol

### CaB2H8
Space group P4_2/m (No. 84), 22 atoms in the conventional cell
Cell: a = 6.656 Å, c = 4.356 Å
Ca ×2; neighbours 14 H at 2.26–2.92 Å, 6 B at 2.82–2.89 Å
B ×4; neighbours 4 H at 1.21 Å, 3 Ca at 2.82–2.89 Å
H ×4; neighbours 1 B at 1.21 Å, 1 Ca at 2.26 Å
H ×8; neighbours 1 B at 1.22 Å, 2 Ca at 2.40–2.92 Å
H ×4; neighbours 1 B at 1.21 Å, 2 Ca at 2.45 Å
Volume 96.5 Å³ per formula unit, formation energy -96 kcal/mol